# Crystal structures (calculated, ±0.05 eV per atom)

### Na4ScSi2GePO12
Space group Cc (No. 9), 84 atoms in the conventional cell
Cell: a = 15.133 Å, b = 8.834 Å, c = 8.733 Å, β = 124.15 °
Na ×4; neighbours 7 O at 2.31–2.73 Å
Na ×4; neighbours 7 O at 2.32–2.99 Å
Na ×4; neighbours 8 O at 2.41–2.94 Å
Na ×4; neighbours 6 O at 2.29–2.50 Å
Sc ×4; neighbours 6 O at 1.96–2.16 Å
Si ×4; neighbours 4 O at 1.59–1.66 Å
Si ×4; neighbours 4 O at 1.58–1.66 Å
Ge ×4; neighbours 6 O at 1.86–2.05 Å
P ×4; neighbours 4 O at 1.51–1.55 Å
O ×4; neighbours 1 P at 1.51 Å, 1 Sc at 2.05 Å, 1 Na at 2.41 Å
O ×4; neighbours 1 Si at 1.59 Å, 1 Sc at 1.96 Å, 2 Na at 2.44–2.81 Å
O ×4; neighbours 1 Si at 1.58 Å, 1 Sc at 1.96 Å, 1 Na at 2.37 Å
O ×4; neighbours 1 Si at 1.66 Å, 1 Ge at 1.86 Å, 2 Na at 2.41–2.70 Å
O ×4; neighbours 1 Si at 1.66 Å, 1 Ge at 1.87 Å, 2 Na at 2.67–2.73 Å
O ×4; neighbours 1 P at 1.55 Å, 1 Ge at 1.96 Å, 2 Na at 2.94–2.99 Å
O ×4; neighbours 1 Si at 1.61 Å, 1 Sc at 2.12 Å, 3 Na at 2.38–2.41 Å
O ×4; neighbours 1 Si at 1.60 Å, 1 Sc at 2.04 Å, 3 Na at 2.32–2.53 Å
O ×4; neighbours 1 P at 1.52 Å, 1 Sc at 2.16 Å, 3 Na at 2.42–2.55 Å
O ×4; neighbours 1 P at 1.55 Å, 1 Ge at 2.05 Å, 3 Na at 2.29–2.62 Å
O ×4; neighbours 1 Si at 1.65 Å, 1 Ge at 1.88 Å, 3 Na at 2.31–2.69 Å
O ×4; neighbours 1 Si at 1.65 Å, 1 Ge at 1.91 Å, 3 Na at 2.35–2.62 Å
Volume 241.5 Å³ per formula unit, formation energy -57.39 eV per formula unit

### HgH36C14S8O12F6
Space group P-3 (No. 147), 77 atoms in the conventional cell
Cell: a = 11.923 Å, c = 6.605 Å
Hg ×1; neighbours 6 O at 2.35 Å
H ×6; neighbours 1 C at 1.09 Å
H ×6; neighbours 1 C at 1.09 Å
H ×6; neighbours 1 C at 1.09 Å
H ×6; neighbours 1 C at 1.09 Å
H ×6; neighbours 1 C at 1.09 Å
H ×6; neighbours 1 C at 1.09 Å
C ×2; neighbours 3 F at 1.34 Å, 1 S at 1.84 Å
C ×6; neighbours 3 H at 1.09 Å, 1 S at 1.78 Å
C ×6; neighbours 3 H at 1.09 Å, 1 S at 1.78 Å
S ×6; neighbours 1 O at 1.53 Å, 2 C at 1.78 Å
S ×2; neighbours 3 O at 1.44 Å, 1 C at 1.84 Å
O ×6; neighbours 1 S at 1.53 Å, 1 Hg at 2.35 Å
O ×6; neighbours 1 S at 1.44 Å
F ×6; neighbours 1 C at 1.34 Å
Volume 813.1 Å³ per formula unit, formation energy -43.94 eV per formula unit

### VS2O8
Space group P1 (No. 1), 33 atoms in the conventional cell
Cell: a = 7.995 Å, b = 8.029 Å, c = 8.606 Å, α = 90.40 °, β = 116.70 °, γ = 119.74 °
V ×1; neighbours 6 O at 1.77–1.98 Å
V ×1; neighbours 6 O at 1.81–2.05 Å
V ×1; neighbours 6 O at 1.81–1.97 Å
S ×1; neighbours 4 O at 1.40–1.55 Å
S ×1; neighbours 4 O at 1.40–1.60 Å
S ×1; neighbours 4 O at 1.40–1.55 Å
S ×1; neighbours 4 O at 1.40–1.52 Å
S ×1; neighbours 4 O at 1.41–1.51 Å
S ×1; neighbours 4 O at 1.40–1.52 Å
O ×1; neighbours 1 S at 1.40 Å
O ×1; neighbours 1 S at 1.40 Å
O ×1; neighbours 1 S at 1.49 Å, 1 V at 1.97 Å
O ×1; neighbours 1 S at 1.41 Å
O ×1; neighbours 1 S at 1.48 Å, 1 V at 1.94 Å
O ×1; neighbours 1 S at 1.40 Å
O ×1; neighbours 1 S at 1.40 Å
O ×1; neighbours 1 S at 1.60 Å, 1 V at 1.77 Å
O ×1; neighbours 1 S at 1.40 Å
O ×1; neighbours 1 S at 1.49 Å, 1 V at 1.91 Å
O ×1; neighbours 1 S at 1.48 Å, 1 V at 1.96 Å
O ×1; neighbours 1 S at 1.51 Å, 1 V at 1.93 Å
O ×1; neighbours 1 S at 1.47 Å, 1 V at 1.97 Å
O ×1; neighbours 1 S at 1.55 Å, 1 V at 1.81 Å
O ×1; neighbours 1 S at 1.48 Å, 1 V at 1.98 Å
O ×1; neighbours 1 S at 1.52 Å, 1 V at 1.85 Å
O ×1; neighbours 1 S at 1.48 Å, 1 V at 1.92 Å
O ×1; neighbours 1 S at 1.50 Å, 1 V at 1.93 Å
O ×1; neighbours 1 S at 1.48 Å, 1 V at 1.96 Å
O ×1; neighbours 1 S at 1.50 Å, 1 V at 1.96 Å
O ×1; neighbours 1 S at 1.46 Å, 1 V at 2.05 Å
O ×1; neighbours 1 S at 1.52 Å, 1 V at 1.84 Å
O ×1; neighbours 1 S at 1.48 Å, 1 V at 1.97 Å
O ×1; neighbours 1 S at 1.55 Å, 1 V at 1.81 Å
Volume 136.4 Å³ per formula unit, formation energy -17.99 eV per formula unit

### Zn2SiO4
Space group Pnma (No. 62), 28 atoms in the conventional cell
Cell: a = 10.226 Å, b = 5.993 Å, c = 4.771 Å
Zn ×4; neighbours 6 O at 2.08–2.16 Å
Zn ×4; neighbours 6 O at 2.04–2.25 Å
Si ×4; neighbours 4 O at 1.61–1.66 Å
O ×4; neighbours 1 Si at 1.61 Å, 3 Zn at 2.10–2.18 Å
O ×4; neighbours 1 Si at 1.66 Å, 3 Zn at 2.05–2.08 Å
O ×8; neighbours 1 Si at 1.64 Å, 3 Zn at 2.04–2.25 Å
Volume 73.1 Å³ per formula unit, formation energy -16.77 eV per formula unit

### Rb12LiCl4O4
Space group P1 (No. 1), 21 atoms in the conventional cell
Cell: a = 7.678 Å, b = 7.781 Å, c = 11.046 Å, α = 90.03 °, β = 96.81 °, γ = 90.46 °
Rb ×1; neighbours 2 O at 2.89–2.91 Å, 2 Cl at 3.26–3.32 Å
Rb ×1; neighbours 2 O at 2.67–3.09 Å, 3 Cl at 3.24–3.47 Å
Rb ×1; neighbours 2 O at 2.77–2.88 Å, 4 Cl at 3.48–4.00 Å
Rb ×1; neighbours 2 O at 2.79–2.83 Å, 3 Cl at 3.29–4.05 Å
Rb ×1; neighbours 2 O at 2.82–2.86 Å, 3 Cl at 3.37–3.51 Å
Rb ×1; neighbours 1 O at 2.58 Å, 2 Cl at 3.23–3.30 Å
Rb ×1; neighbours 2 O at 2.73–2.77 Å, 2 Cl at 3.35–3.38 Å
Rb ×1; neighbours 2 O at 2.78–2.96 Å, 2 Cl at 3.23–3.75 Å
Rb ×1; neighbours 2 O at 2.72–2.85 Å, 2 Cl at 3.31–3.42 Å
Rb ×1; neighbours 2 O at 2.71–2.77 Å, 1 Cl at 3.36 Å
Rb ×1; neighbours 2 O at 2.81–2.84 Å, 2 Cl at 3.25–3.51 Å
Rb ×1; neighbours 2 O at 2.75–2.77 Å, 2 Cl at 3.31–3.38 Å
Li ×1; neighbours 1 O at 1.73 Å, 2 Cl at 2.36–2.40 Å
Cl ×1; neighbours 1 Li at 2.36 Å, 6 Rb at 3.25–3.48 Å
Cl ×1; neighbours 1 Li at 2.40 Å, 6 Rb at 3.23–4.05 Å
Cl ×1; neighbours 8 Rb at 3.29–3.98 Å
Cl ×1; neighbours 8 Rb at 3.24–4.00 Å
O ×1; neighbours 6 Rb at 2.71–2.89 Å
O ×1; neighbours 6 Rb at 2.67–2.91 Å
O ×1; neighbours 6 Rb at 2.58–2.96 Å
O ×1; neighbours 1 Li at 1.73 Å, 5 Rb at 2.77–3.09 Å
Volume 655.3 Å³ per formula unit, formation energy -30.63 eV per formula unit

### Nd2Au5F21
Space group P4_12_12 (No. 92), 112 atoms in the conventional cell
Cell: a = 8.243 Å, c = 25.564 Å
Nd ×8; neighbours 9 F at 2.26–2.49 Å
Au ×8; neighbours 4 F at 1.88–1.93 Å
Au ×8; neighbours 4 F at 1.91 Å
Au ×4; neighbours 4 F at 1.91 Å
F ×8; neighbours 1 Au at 1.92 Å, 1 Nd at 2.41 Å
F ×8; neighbours 1 Au at 1.92 Å, 1 Nd at 2.36 Å
F ×8; neighbours 1 Au at 1.88 Å
F ×8; neighbours 1 Au at 1.91 Å, 1 Nd at 2.44 Å
F ×8; neighbours 1 Au at 1.91 Å, 1 Nd at 2.40 Å
F ×8; neighbours 1 Au at 1.92 Å, 1 Nd at 2.49 Å
F ×8; neighbours 1 Au at 1.92 Å, 1 Nd at 2.43 Å
F ×8; neighbours 1 Au at 1.92 Å, 1 Nd at 2.36 Å
F ×8; neighbours 1 Au at 1.93 Å, 1 Nd at 2.30 Å
F ×4; neighbours 2 Nd at 2.26 Å
F ×8; neighbours 1 Au at 1.90 Å
Volume 434.2 Å³ per formula unit, formation energy -55.44 eV per formula unit